Isostructural ZMg14Al, Z = Li, Na, K and Rb, P-6m2 (No. 187) (computed, machine-learned potential, ±0.05 eV/atom)

compound  a (Å)  c (Å)   formation energy from the elements (eV/atom)
LiMg14Al  6.302  10.214  -0.003
NaMg14Al  6.360  10.335  0.031
KMg14Al   6.475  10.495  0.106
RbMg14Al  6.507  10.613  0.145

---

Relaxed crystal structures (±5 kJ/mol per atom)

MgAl
Space group P4/mmm (No. 123), 2 atoms in the conventional cell
Cell: a = 2.992 Å, c = 4.255 Å
Mg ×1 at 0.0000 0.0000 0.0000; neighbours 4 Mg at 2.99 Å, 8 Al at 3.00 Å
Al ×1 at 0.5000 0.5000 0.5000; neighbours 4 Al at 2.99 Å, 8 Mg at 3.00 Å
Volume 38.1 Å³ per formula unit, formation energy -1 kJ/mol
Same arrangement of atoms: SrCa, FePd, MgHf, CoPt

Ca10P6O25
Space group P-6 (No. 174), 41 atoms in the conventional cell
Cell: a = 9.433 Å, c = 6.821 Å
Ca ×2 at 0.3333 0.6667 0.7473; neighbours 9 O at 2.42–2.70 Å
Ca ×2 at 0.6667 0.3333 0.7448; neighbours 9 O at 2.35–2.93 Å
Ca ×3 at 0.2702 0.9919 0.0000; neighbours 6 O at 2.29–2.62 Å
Ca ×3 at 0.7685 0.9947 0.5000; neighbours 7 O at 2.16–2.98 Å
P ×3 at 0.9698 0.6138 0.0000; neighbours 4 O at 1.53–1.55 Å
P ×3 at 0.5874 0.6190 0.5000; neighbours 4 O at 1.53 Å
O ×3 at 0.3244 0.4790 0.0000; neighbours 1 P at 1.54 Å, 3 Ca at 2.44–2.62 Å
O ×3 at 0.6581 0.5043 0.5000; neighbours 1 P at 1.53 Å, 3 Ca at 2.35–2.98 Å
O ×3 at 0.5758 0.4497 0.0000; neighbours 1 P at 1.55 Å, 3 Ca at 2.29–2.43 Å
O ×3 at 0.3992 0.5243 0.5000; neighbours 1 P at 1.54 Å, 3 Ca at 2.40–2.42 Å
O ×6 at 0.3258 0.2423 0.8214; neighbours 1 P at 1.53 Å, 3 Ca at 2.37–2.93 Å
O ×6 at 0.6417 0.7282 0.6832; neighbours 1 P at 1.54 Å, 3 Ca at 2.29–2.70 Å
O ×1 at 0.0000 0.0000 0.5000; neighbours 3 Ca at 2.16 Å
Volume 525.6 Å³ per formula unit, formation energy -12893 kJ/mol

K2CuAsF6
Space group Fm-3m (No. 225), 40 atoms in the conventional cell
Cell: a = 8.434 Å
K ×8 at 0.7500 0.7500 0.7500; neighbours 12 F at 2.98 Å
Cu ×4 at 0.0000 0.0000 0.5000; neighbours 6 F at 2.19 Å
As ×4 at 0.5000 0.0000 0.5000; neighbours 6 F at 2.03 Å
F ×24 at 0.2408 0.0000 0.0000; neighbours 1 As at 2.03 Å, 1 Cu at 2.19 Å, 4 K at 2.98 Å
Volume 150.0 Å³ per formula unit, formation energy -2177 kJ/mol
Same arrangement of atoms: Cs2NaMoBr6, K2AgSbF6, Ba2NdPaO6, Cs2NaLaBr6

MgMnV2O6
Space group Cm (No. 8), 20 atoms in the conventional cell
Cell: a = 9.578 Å, b = 3.800 Å, c = 6.851 Å, β = 91.23 °
Mg ×2 at 0.2306 0.0000 0.8364; neighbours 5 O at 1.96–2.09 Å
Mn ×2 at 0.3341 0.5000 0.1324; neighbours 5 O at 2.00–2.19 Å
V ×2 at 0.3906 0.5000 0.5940; neighbours 6 O at 1.71–2.14 Å
V ×2 at 0.1700 0.0000 0.3861; neighbours 6 O at 1.72–2.22 Å
O ×2 at 0.2982 0.5000 0.8348; neighbours 1 V at 1.89 Å, 2 Mg at 2.01 Å, 1 Mn at 2.06 Å
O ×2 at 0.2468 0.0000 0.1326; neighbours 1 V at 1.90 Å, 1 Mg at 2.03 Å, 2 Mn at 2.08 Å
O ×2 at 0.0620 0.0000 0.6697; neighbours 2 V at 1.71–2.22 Å, 1 Mg at 1.96 Å
O ×2 at 0.4958 0.5000 0.3219; neighbours 2 V at 1.72–2.14 Å, 1 Mn at 2.00 Å
O ×2 at 0.2203 0.5000 0.4070; neighbours 3 V at 1.96–2.05 Å, 1 Mn at 2.19 Å
O ×2 at 0.3373 0.0000 0.5740; neighbours 3 V at 1.97–2.03 Å, 1 Mg at 2.09 Å
Volume 124.6 Å³ per formula unit, formation energy -2408 kJ/mol

Mg2Si3
Space group P-1 (No. 2), 10 atoms in the conventional cell
Cell: a = 5.254 Å, b = 5.921 Å, c = 6.148 Å, α = 88.03 °, β = 83.20 °, γ = 84.95 °
Mg ×2 at 0.0055 0.7360 0.0823; neighbours 5 Si at 2.67–2.99 Å, 3 Mg at 3.01–3.25 Å
Mg ×2 at 0.7568 0.8898 0.5314; neighbours 6 Si at 2.60–3.04 Å, 3 Mg at 2.95–3.04 Å
Si ×2 at 0.8060 0.3955 0.5274; neighbours 3 Si at 2.45–2.54 Å, 4 Mg at 2.72–3.03 Å
Si ×2 at 0.3919 0.9516 0.8547; neighbours 2 Si at 2.34–2.40 Å, 4 Mg at 2.60–2.71 Å
Si ×2 at 0.5687 0.4487 0.2063; neighbours 3 Si at 2.40–2.54 Å, 3 Mg at 2.85–3.04 Å
Volume 94.6 Å³ per formula unit, formation energy 73 kJ/mol

Ag2Se
Space group C2/m (No. 12), 12 atoms in the conventional cell
Cell: a = 5.861 Å, b = 5.863 Å, c = 6.712 Å, β = 90.42 °
Ag ×4 at 0.7465 0.0000 0.6815; neighbours 5 Se at 2.70–2.95 Å
Ag ×4 at 0.5000 0.2499 0.0000; neighbours 4 Se at 2.79 Å
Se ×4 at 0.7475 0.5000 0.7213; neighbours 9 Ag at 2.70–2.95 Å
Volume 57.7 Å³ per formula unit, formation energy -37 kJ/mol

Y3Cu2Ga9
Space group Immm (No. 71), 28 atoms in the conventional cell
Cell: a = 4.146 Å, b = 9.796 Å, c = 12.157 Å
Y ×4 at 0.5000 0.5000 0.8179; neighbours 14 Ga at 3.03–3.65 Å, 2 Cu at 3.07 Å, 4 Y at 3.86–4.43 Å
Y ×2 at 0.5000 0.5000 0.5000; neighbours 12 Ga at 3.12–3.16 Å, 4 Cu at 3.46 Å, 4 Y at 3.86–4.15 Å
Ga ×8 at 0.0000 0.3717 0.3388; neighbours 1 Cu at 2.47 Å, 4 Ga at 2.51–2.68 Å, 5 Y at 3.08–3.65 Å
Ga ×8 at 0.0000 0.2787 0.1315; neighbours 4 Ga at 2.57–2.69 Å, 2 Cu at 2.62 Å, 4 Y at 3.06–3.55 Å
Ga ×2 at 0.0000 0.5000 0.0000; neighbours 4 Ga at 2.69 Å, 4 Cu at 2.97 Å, 4 Y at 3.03 Å
Cu ×4 at 0.5000 0.7178 0.0000; neighbours 8 Ga at 2.47–2.97 Å, 4 Y at 3.07–3.46 Å
Volume 246.9 Å³ per formula unit, formation energy -764 kJ/mol

CaHg2Tl
Space group I4/mmm (No. 139), 8 atoms in the conventional cell
Cell: a = 4.886 Å, c = 8.162 Å
Ca ×2 at 0.0000 0.0000 0.0000; neighbours 8 Hg at 3.18 Å, 4 Tl at 3.45 Å
Tl ×2 at 0.5000 0.5000 0.0000; neighbours 8 Hg at 3.18 Å, 4 Ca at 3.45 Å
Hg ×4 at 0.0000 0.5000 0.2500; neighbours 4 Ca at 3.18 Å, 4 Tl at 3.18 Å
Volume 97.4 Å³ per formula unit, formation energy -147 kJ/mol

---

Relaxed crystal structure

### Mg13Al16
Space group I-43m (No. 217), 58 atoms in the conventional cell
Cell: a = 10.386 Å
Mg ×24 at 0.6415 0.3585 0.9492; neighbours 6 Al at 2.94–3.05 Å, 6 Mg at 3.12–3.16 Å
Mg ×2 at 0.0000 0.0000 0.0000; neighbours 16 Al at 2.94–3.16 Å
Al ×24 at 0.4093 0.5907 0.2237; neighbours 5 Al at 2.67–2.98 Å, 6 Mg at 2.94–3.16 Å
Al ×8 at 0.6632 0.3368 0.6632; neighbours 4 Mg at 2.94–2.99 Å, 6 Al at 2.98 Å
Volume 560.2 Å³ per formula unit, formation energy 35 kJ/mol

---

Mg16Al13 polymorphs (±19 kJ/mol)

A) I-43m, 572.9 Å³ per formula unit, relative energy 36.9 kJ/mol
   Mg: 5 to 7 Al at 2.89–3.14 Å, 3 to 7 Mg at 3.05–3.14 Å
   Al: 4 to 7 Mg at 2.89–3.14 Å, 0 to 3 Al at 2.69–2.74 Å

B) R3m, 571.8 Å³ per formula unit, relative energy 16.3 kJ/mol
   Mg: 5 to 13 Al at 2.87–3.22 Å, 3 to 7 Mg at 3.02–3.20 Å
   Al: 3 to 6 Al at 2.68–2.98 Å, 4 to 8 Mg at 2.87–3.22 Å

C) Cm, 570.4 Å³ per formula unit, relative energy 0.0 kJ/mol
   Mg: 4 to 7 Mg at 3.02–3.48 Å, 5 to 12 Al at 2.85–3.22 Å
   Al: 3 to 4 Al at 2.68–2.84 Å, 7 to 8 Mg at 2.85–3.22 Å

---

LiMg6Al polymorphs (±7 meV/atom)

a) Amm2, 169.1 Å³ per formula unit, energy above the lowest 0 meV/atom; a = 5.022 Å, b = 6.247 Å, c = 10.782 Å
   Li (0.500, 0.500, 0.169): 10 Mg at 3.05–3.18 Å, 2 Al at 3.07 Å
   Mg (0.000, 0.253, 0.086): 2 Al at 3.07–3.16 Å, 2 Li at 3.08 Å, 8 Mg at 3.09–3.16 Å
   Mg (0.000, 0.500, 0.833): 10 Mg at 3.10–3.13 Å, 2 Al at 3.12 Å
   Mg (0.500, 0.246, 0.914): 2 Li at 3.05–3.18 Å, 8 Mg at 3.07–3.18 Å, 2 Al at 3.07 Å
   Mg (0.500, 0.500, 0.665): 10 Mg at 3.09–3.12 Å, 2 Li at 3.12 Å
   Al (0.000, 0.500, 0.333): 2 Li at 3.07 Å, 10 Mg at 3.07–3.16 Å

b) Amm2, 169.7 Å³ per formula unit, energy above the lowest 0 meV/atom; a = 5.021 Å, b = 6.257 Å, c = 10.804 Å
   Li (0.000, 0.500, 0.167): 10 Mg at 3.08–3.14 Å
   Mg (0.000, 0.752, 0.916): 8 Mg at 3.09–3.15 Å, 2 Li at 3.11–3.14 Å, 2 Al at 3.12 Å
   Mg (0.500, 0.751, 0.086): 2 Al at 3.08 Å, 8 Mg at 3.08–3.16 Å, 2 Li at 3.09 Å
   Mg (0.500, 0.500, 0.832): 10 Mg at 3.08–3.16 Å, 2 Al at 3.09 Å
   Mg (0.500, 0.500, 0.332): 2 Li at 3.08 Å, 10 Mg at 3.09–3.15 Å
   Al (0.000, 0.500, 0.666): 10 Mg at 3.08–3.12 Å

---

Isostructural Mg14GAl, G = V, Co, Ni and Zn, P-6m2 (No. 187) (±5 kJ/mol per atom)

compound,a (Å),c (Å),volume per formula unit (Å³),formation energy (kJ/mol)
Mg14VAl,6.276,10.073,343.6,120
Mg14CoAl,6.221,9.954,333.6,92
Mg14NiAl,6.217,9.938,332.7,37
Mg14ZnAl,6.264,10.163,345.3,14

---

Isostructural Mg6XAl, X = Ti, Mn, Fe, Co, Ni and Cu, Amm2 (No. 38) (±0.05 eV/atom)

compound: Mg6TiAl, Mg6MnAl, Mg6FeAl, Mg6CoAl, Mg6NiAl, Mg6CuAl
a (Å): 4.946, 4.978, 4.883, 4.812, 4.794, 4.870
b (Å): 6.030, 6.124, 6.040, 6.041, 6.070, 6.196
c (Å): 11.006, 10.746, 10.637, 10.536, 10.480, 10.486
formation energy from the elements (eV/atom): 0.057, 0.052, 0.133, 0.104, 0.032, 0.041

---

MnAlO3 polymorphs (±3 kJ/mol)

A) P-1, 46.4 Å³ per formula unit, energy above the lowest 0.0 kJ/mol
   Mn: 6 O at 1.87–2.33 Å
   Al: 6 O at 1.84–1.99 Å
   O: 2 Al at 1.84–1.99 Å, 2 Mn at 1.87–2.33 Å

B) Cm, 54.6 Å³ per formula unit, energy above the lowest 28.4 kJ/mol
   Mn: 6 O at 1.89–2.21 Å
   Al: 5 O at 1.75–1.95 Å
   O: 1 to 2 Al at 1.75–1.95 Å, 2 Mn at 1.89–2.21 Å

C) P6_3/mmc, 48.6 Å³ per formula unit, energy above the lowest 100.2 kJ/mol
   Mn: 5 O at 1.82–1.95 Å
   Al: 6 O at 2.02 Å
   O: 1 to 3 Mn at 1.82–1.95 Å, 0 to 3 Al at 2.02 Å

D) Cmcm, 47.6 Å³ per formula unit, energy above the lowest 94.8 kJ/mol
   Mn: 5 O at 1.79–1.99 Å, 2 Mn at 2.69–2.71 Å
   Al: 6 O at 1.95–2.11 Å
   O: 1 to 3 Mn at 1.79–1.99 Å, 0 to 3 Al at 1.95–2.11 Å

E) Cmc2_1, 48.1 Å³ per formula unit, energy above the lowest 69.0 kJ/mol
   Mn: 5 O at 1.85–2.17 Å
   Al: 5 to 6 O at 1.80–2.07 Å
   O: 1 to 3 Mn at 1.85–2.17 Å, 1 to 3 Al at 1.80–2.07 Å

F) Pnma, 47.7 Å³ per formula unit, energy above the lowest 55.2 kJ/mol
   Mn: 6 O at 1.90–2.29 Å
   Al: 4 O at 1.79 Å
   O: 1 to 2 Al at 1.79 Å, 2 Mn at 1.90–2.29 Å